# Relaxed crystal structure (computed, ±0.7 kcal/mol per atom)

### Sm3NbO7
Space group Cmcm (No. 63), 44 atoms in the conventional cell
Cell: a = 10.733 Å, b = 7.330 Å, c = 7.567 Å
Sm ×8 at 0.7274 0.7055 0.2500; neighbours 7 O at 2.24–2.62 Å
Sm ×4 at 0.0000 0.5000 0.5000; neighbours 8 O at 2.36–2.66 Å
Nb ×4 at 0.5000 0.5000 0.5000; neighbours 6 O at 1.97 Å
O ×8 at 0.8693 0.4765 0.2500; neighbours 4 Sm at 2.24–2.36 Å
O ×16 at 0.6277 0.6906 0.9643; neighbours 1 Nb at 1.98 Å, 3 Sm at 2.37–2.66 Å
O ×4 at 0.5000 0.4244 0.7500; neighbours 2 Nb at 1.97 Å, 2 Sm at 2.62 Å
Volume 148.8 Å³ per formula unit, formation energy -911 kcal/mol

---

# Relaxed crystal structure (±5 kJ/mol per atom)

### NdSmMn4Ge4
Space group P4/mmm (No. 123), 10 atoms in the conventional cell
Cell: a = 4.044 Å, c = 10.892 Å
Nd ×1 at 0.0000 0.0000 0.0000
Sm ×1 at 0.5000 0.5000 0.5000
Mn ×4 at 0.0000 0.5000 0.2509
Ge ×2 at 0.5000 0.5000 0.1176
Ge ×2 at 0.0000 0.0000 0.6164
Volume 178.1 Å³ per formula unit, formation energy −587 kJ/mol

---

# Crystal structures of NdSmO2 (±0.6 kcal/mol)

A) I4_1/amd, 60.3 Å³ per formula unit, relative energy 0.2 kcal/mol; a = 4.941 Å, c = 9.883 Å; origin choice 2
   Nd (0.500, 0.750, 0.375): 6 O at 2.47 Å
   Sm (0.500, 0.750, 0.875): 6 O at 2.46 Å
   O (0.500, 0.750, 0.626): 3 Sm at 2.46 Å, 3 Nd at 2.47 Å

B) R-3m, 60.2 Å³ per formula unit, relative energy 0.0 kcal/mol; a = 3.488 Å, c = 17.146 Å
   Nd (0.333, 0.667, 0.167): 6 O at 2.50 Å
   Sm (0.667, 0.333, 0.333): 6 O at 2.44 Å
   O (0.000, 0.000, 0.253): 3 Sm at 2.44 Å, 3 Nd at 2.50 Å

---

# Crystal structures of NdSm3 (±7 meV/atom)

a) P6_3/mmc, 130.6 Å³ per formula unit, energy above the lowest 0 meV/atom; a = 7.216 Å, c = 5.791 Å
   Nd (0.333, 0.667, 0.750): 12 Sm at 3.57–3.61 Å
   Sm (0.834, 0.667, 0.750): 8 Sm at 3.57–3.61 Å, 4 Nd at 3.57–3.61 Å

b) Pm-3m, 129.2 Å³ per formula unit, energy above the lowest 4 meV/atom; a = 5.055 Å
   Nd (0.000, 0.000, 0.000): 12 Sm at 3.57 Å
   Sm (0.000, 0.500, 0.500): 8 Sm at 3.57 Å, 4 Nd at 3.57 Å

---

# Relaxed crystal structure (±1.2 kcal/mol per atom)

### NdSmFe4Co13
Space group R3m (No. 160), 57 atoms in the conventional cell
Cell: a = 8.373 Å, c = 12.252 Å
Nd ×3 at 0.0000 0.0000 0.6569
Sm ×3 at 0.0000 0.0000 0.3429
Fe ×9 at 0.1649 0.3299 0.8338
Fe ×3 at 0.0000 0.0000 0.0934
Co ×18 at 0.3795 0.3334 0.3334
Co ×9 at 0.8322 0.6645 0.5115
Co ×9 at 0.1661 0.3323 0.4889
Co ×3 at 0.0000 0.0000 0.9036
Volume 248.0 Å³ per formula unit, formation energy -32 kcal/mol

---

# SmNi2L2 in I4/mmm (No. 139): L = P, As and Sb (±0.05 eV/atom)

- SmNi2P2: a 3.901 Å, c 9.371 Å, volume per formula unit 71.3 Å³, energy of formation -1.092 eV/atom
- SmNi2As2: a 4.040 Å, c 9.850 Å, volume per formula unit 80.4 Å³, energy of formation -0.919 eV/atom
- SmNi2Sb2: a 4.296 Å, c 10.564 Å, volume per formula unit 97.5 Å³, energy of formation -0.698 eV/atom